# Crystal structure (calculated, ±3 kJ/mol per atom)

### LiBa2Y2Fe4O10
Space group Pmm2 (No. 25), 19 atoms in the conventional cell
Cell: a = 3.803 Å, b = 8.414 Å, c = 7.371 Å
Ba ×2 at 0.5000 0.2067 0.9904; neighbours 12 O at 2.58–3.44 Å
Li ×1 at 0.5000 0.5000 0.0606; neighbours 3 O at 1.88–1.95 Å
Y ×2 at 0.5000 0.7496 0.4976; neighbours 8 O at 2.36–2.52 Å
Fe ×1 at 0.0000 0.0000 0.2876; neighbours 5 O at 1.91–2.18 Å
Fe ×1 at 0.0000 0.5000 0.7434; neighbours 5 O at 1.92–2.03 Å
Fe ×1 at 0.0000 0.0000 0.7038; neighbours 5 O at 1.91–2.21 Å
Fe ×1 at 0.0000 0.5000 0.2904; neighbours 5 O at 1.91–2.16 Å
O ×2 at 0.0000 0.2433 0.3072; neighbours 2 Fe at 2.05–2.16 Å, 2 Y at 2.36 Å, 2 Ba at 3.03 Å
O ×2 at 0.0000 0.2624 0.6945; neighbours 2 Fe at 2.03–2.21 Å, 2 Y at 2.39 Å, 2 Ba at 2.93 Å
O ×1 at 0.5000 0.5000 0.3152; neighbours 1 Li at 1.88 Å, 2 Fe at 1.91 Å, 2 Y at 2.49 Å, 2 Ba at 3.44 Å
O ×1 at 0.5000 0.0000 0.6789; neighbours 2 Fe at 1.91 Å, 2 Y at 2.50 Å, 2 Ba at 2.88 Å
O ×1 at 0.5000 0.0000 0.3093; neighbours 2 Fe at 1.91 Å, 2 Y at 2.52 Å, 2 Ba at 2.92 Å
O ×1 at 0.5000 0.5000 0.6861; neighbours 2 Fe at 1.95 Å, 2 Y at 2.52 Å, 2 Ba at 3.33 Å
O ×1 at 0.0000 0.0000 0.9917; neighbours 2 Fe at 2.12–2.18 Å, 4 Ba at 2.58 Å
O ×1 at 0.0000 0.5000 0.0039; neighbours 2 Fe at 1.92–2.11 Å, 2 Li at 1.95 Å, 4 Ba at 3.12 Å
Volume 235.9 Å³ per formula unit, formation energy −4454 kJ/mol

# Crystal structure (±0.7 kcal/mol per atom)

### Mn2Cr3GaS8
Space group R-3m (No. 166), 42 atoms in the conventional cell
Cell: a = 7.146 Å, c = 17.572 Å
Mn ×6; neighbours 4 S at 2.39 Å
Cr ×9; neighbours 6 S at 2.41 Å
Ga ×3; neighbours 6 S at 2.44 Å
S ×6; neighbours 1 Mn at 2.41 Å, 3 Cr at 2.42 Å
S ×18; neighbours 1 Mn at 2.39 Å, 2 Cr at 2.41 Å, 1 Ga at 2.44 Å
Volume 259.1 Å³ per formula unit, formation energy -319 kcal/mol
Same arrangement of atoms: Mg2In3VS8, Mg2Ti3MoS8, Mn2Cr3FeO8, Zn2Cr3FeO8